## Crystal structures of Ba2CoO4 (computed, from a machine-learned potential, ±5 kJ/mol)

A) P2_1/c, 116.5 Å³ per formula unit, relative energy 0.0 kJ/mol
   Ba: 9 O at 2.65–3.49 Å
   Ba: 10 O at 2.60–3.61 Å
   Co: 4 O at 1.77–1.81 Å
   O: 1 Co at 1.81 Å, 5 Ba at 2.69–3.27 Å
   O: 1 Co at 1.80 Å, 5 Ba at 2.68–3.61 Å
   O: 1 Co at 1.78 Å, 5 Ba at 2.65–3.30 Å
   O: 1 Co at 1.77 Å, 4 Ba at 2.60–3.49 Å
B) Pnma, 115.3 Å³ per formula unit, relative energy 1.3 kJ/mol
   Ba: 10 O at 2.62–3.42 Å
   Ba: 9 O at 2.67–3.11 Å
   Co: 4 O at 1.78–1.81 Å
   O: 1 Co at 1.78 Å, 5 Ba at 2.67–3.42 Å
   O: 1 Co at 1.81 Å, 5 Ba at 2.68–3.08 Å
   O: 1 Co at 1.78 Å, 4 Ba at 2.62–3.11 Å

---

## Crystal structures of Ba2CoSi2O7 (±8 kJ/mol)

a) C2/c, 176.7 Å³ per formula unit, energy above the lowest 0.8 kJ/mol
   Ba: 8 O at 2.69–2.92 Å
   Co: 4 O at 1.96 Å
   Si: 4 O at 1.60–1.67 Å
   O: 2 Si at 1.67 Å, 2 Ba at 2.92 Å
   O: 1 Si at 1.63 Å, 1 Co at 1.96 Å, 2 Ba at 2.79–2.82 Å
   O: 1 Si at 1.60 Å, 3 Ba at 2.69–2.85 Å
   O: 1 Si at 1.63 Å, 1 Co at 1.97 Å, 2 Ba at 2.72–2.81 Å

b) P-42_1m, 180.8 Å³ per formula unit, energy above the lowest 0.0 kJ/mol
   Ba: 8 O at 2.65–2.90 Å
   Co: 4 O at 1.98 Å
   Si: 4 O at 1.60–1.66 Å
   O: 2 Si at 1.66 Å, 2 Ba at 2.76 Å
   O: 1 Si at 1.60 Å, 3 Ba at 2.65–2.81 Å
   O: 1 Si at 1.63 Å, 1 Co at 1.98 Å, 2 Ba at 2.71–2.90 Å

---

## Crystal structures of Ba2Cu3LaO7 (±2 kcal/mol)

1) Pmmm, 177.8 Å³ per formula unit, energy above the lowest 0.0 kcal/mol
   Ba: 10 O at 2.76–2.94 Å
   La: 8 O at 2.49–2.51 Å
   Cu: 4 to 5 O at 1.84–2.22 Å
   O: 2 Cu at 1.84–2.22 Å, 2 to 4 Ba at 2.76–2.94 Å, 0 to 2 La at 2.49–2.51 Å
2) P4mm, 177.6 Å³ per formula unit, energy above the lowest 22.4 kcal/mol
   Ba: 8 to 12 O at 2.62–3.09 Å
   La: 8 O at 2.45–2.58 Å
   Cu: 4 to 5 O at 1.96–1.99 Å
   O: 2 Cu at 1.96–1.99 Å, 0 to 2 La at 2.45–2.58 Å, 2 to 4 Ba at 2.62–3.09 Å

---

## Crystal structures of Ba2Cu3Pb2YO8

A) P222_1, 240.7 Å³ per formula unit, relative energy 0.0 kcal/mol
   Ba: 9 O at 2.73–2.91 Å
   Y: 8 O at 2.39 Å
   Cu: 2 to 4 O at 1.85–1.94 Å
   Pb: 4 O at 2.16–2.98 Å
   O: 0 to 3 Pb at 2.16–2.98 Å, 1 to 4 Ba at 2.73–2.91 Å, 0 to 2 Cu at 1.85–1.94 Å, 0 to 2 Y at 2.39 Å

B) P2/m, 239.5 Å³ per formula unit, relative energy 2.5 kcal/mol
   Ba: 9 O at 2.72–2.92 Å
   Y: 8 O at 2.39 Å
   Cu: 2 to 4 O at 1.85–1.95 Å
   Pb: 5 O at 2.16–3.08 Å
   O: 0 to 4 Pb at 2.16–3.08 Å, 1 to 4 Ba at 2.72–2.92 Å, 0 to 2 Cu at 1.85–1.95 Å, 0 to 2 Y at 2.39 Å